## Crystal structures (computed, machine-learned potential, ±0.05 eV per atom)

LiCuPO4
Space group I-4 (No. 82), 14 atoms in the conventional cell
Cell: a = 4.926 Å, c = 6.536 Å
Li ×2 at 0.5000 0.5000 0.0000
Cu ×2 at 0.5000 0.5000 0.5000
P ×2 at 0.0000 0.5000 0.7500
O ×8 at 0.6803 0.8153 0.3824
Volume 79.3 Å³ per formula unit, formation energy -14.82 eV per formula unit

PdB2O4
Space group I-42d (No. 122), 84 atoms in the conventional cell
Cell: a = 11.627 Å, c = 5.676 Å
B ×16 at 0.1846 0.6485 0.0536
B ×8 at 0.4991 0.2500 0.6250
Pd ×4 at 0.5000 0.0000 0.7500
Pd ×8 at 0.5804 0.2500 0.1250
O ×16 at 0.1615 0.5699 0.2528
O ×8 at 0.7493 0.2500 0.6250
O ×8 at 0.2500 0.5886 0.8750
O ×16 at 0.5736 0.1876 0.4572
Volume 63.9 Å³ per formula unit, formation energy -14.82 eV per formula unit

KSrO3
Space group Amm2 (No. 38), 10 atoms in the conventional cell
Cell: a = 5.202 Å, b = 5.317 Å, c = 7.526 Å
K ×2 at 0.0000 0.5000 0.3728
Sr ×2 at 0.5000 0.5000 0.0020
O ×4 at 0.5000 0.6429 0.3081
O ×2 at 0.0000 0.5000 0.0102
Volume 104.1 Å³ per formula unit, formation energy -7.64 eV per formula unit

MgLa2Al3
Space group R-3m (No. 166), 18 atoms in the conventional cell
Cell: a = 5.874 Å, c = 14.067 Å
La ×6 at 0.3333 0.6667 0.2869
Mg ×3 at 0.6667 0.3333 0.3333
Al ×9 at 0.8333 0.1667 0.1667
Volume 140.1 Å³ per formula unit, formation energy -2.67 eV per formula unit
Same arrangement of atoms: Er2CuAl3, Li2Cu3Ga, Zr2VCo3, Zr2CrCo3

Rb3YV2O8
Space group P-3m1 (No. 164), 14 atoms in the conventional cell
Cell: a = 5.974 Å, c = 7.776 Å
Rb ×2 at 0.3333 0.6667 0.6925
Rb ×1 at 0.0000 0.0000 0.0000
Y ×1 at 0.0000 0.0000 0.5000
V ×2 at 0.3333 0.6667 0.2527
O ×2 at 0.3333 0.6667 0.0407
O ×6 at 0.1753 0.8247 0.3289
Volume 240.3 Å³ per formula unit, formation energy -38.47 eV per formula unit
Same arrangement of atoms: Rb3NaBe2F8, Rb3ErV2O8, Ba3CdSi2O8, K3ScV2O8

LiMg14Ga
Space group Amm2 (No. 38), 32 atoms in the conventional cell
Cell: a = 10.181 Å, b = 6.314 Å, c = 10.878 Å
Li ×2 at 0.0000 0.5000 0.8335
Mg ×2 at 0.5000 0.5000 0.8342
Mg ×2 at 0.5000 0.0000 0.8332
Mg ×4 at 0.0000 0.2533 0.5883
Mg ×4 at 0.5000 0.2488 0.5819
Mg ×8 at 0.2409 0.2509 0.4143
Mg ×4 at 0.2509 0.5000 0.6662
Mg ×4 at 0.2451 0.0000 0.6667
Ga ×2 at 0.0000 0.0000 0.8355
Volume 349.7 Å³ per formula unit, formation energy -0.39 eV per formula unit

---

## Crystal structures (±0.05 eV/atom)

### PmAg2Ga
Space group Fm-3m (No. 225), 16 atoms in the conventional cell
Cell: a = 6.840 Å
Pm ×4 at 0.5000 0.0000 0.0000
Ga ×4 at 0.0000 0.0000 0.0000
Ag ×8 at 0.2500 0.7500 0.2500
Volume 80.0 Å³ per formula unit, formation energy -0.314 eV/atom
Same arrangement of atoms: EuPuRh2, MgTmPt2, GdHoIr2, HoRh2Tl

### Ca3Au7Ge4
Space group Pnnm (No. 58), 28 atoms in the conventional cell
Cell: a = 9.617 Å, b = 12.951 Å, c = 4.365 Å
Ca ×4 at 0.0023 0.6901 0.5000
Ca ×2 at 0.0000 0.0000 0.5000
Ge ×4 at 0.3546 0.6835 0.5000
Ge ×4 at 0.2749 0.8769 0.5000
Au ×4 at 0.1945 0.5019 0.5000
Au ×4 at 0.2603 0.1387 0.5000
Au ×2 at 0.0000 0.5000 0.0000
Au ×4 at 0.6133 0.6580 0.5000
Volume 271.8 Å³ per formula unit, formation energy -0.453 eV/atom